Relaxed crystal structures (computed, machine-learned potential, ±0.15 kcal/mol per atom)

### Si
Space group P-1 (No. 2), 8 atoms in the conventional cell
Cell: a = 3.800 Å, b = 5.327 Å, c = 8.141 Å, α = 81.46 °, β = 88.07 °, γ = 72.17 °
Si ×2 at 0.2108 0.5180 0.6012; neighbours 3 Si at 2.39–2.49 Å
Si ×2 at 0.6934 0.0947 0.5596; neighbours 5 Si at 2.32–2.49 Å
Si ×2 at 0.5999 0.2677 0.0339; neighbours 4 Si at 2.33–2.43 Å
Si ×2 at 0.8136 0.9462 0.8411; neighbours 4 Si at 2.32–2.43 Å
Volume 19.4 Å³ per formula unit, formation energy 10 kcal/mol

### Si
Space group Cmcm (No. 63), 92 atoms in the conventional cell
Cell: a = 16.675 Å, b = 12.758 Å, c = 9.937 Å
Si ×16 at 0.6192 0.2127 0.0594; neighbours 4 Si at 2.33–2.38 Å
Si ×16 at 0.6761 0.3756 0.1268; neighbours 4 Si at 2.36–2.45 Å
Si ×16 at 0.8078 0.4181 0.0589; neighbours 4 Si at 2.34–2.39 Å
Si ×8 at 0.6011 0.5000 0.0000; neighbours 4 Si at 2.36–2.38 Å
Si ×8 at 0.5000 0.2486 0.9399; neighbours 4 Si at 2.31–2.36 Å
Si ×8 at 0.5000 0.4215 0.8686; neighbours 4 Si at 2.32–2.36 Å
Si ×8 at 0.8843 0.5449 0.7500; neighbours 4 Si at 2.31–2.34 Å
Si ×8 at 0.5707 0.8722 0.7500; neighbours 4 Si at 2.33–2.36 Å
Si ×4 at 0.5000 0.1446 0.7500; neighbours 4 Si at 2.31 Å
Volume 23.0 Å³ per formula unit, formation energy 3 kcal/mol

### Si
Space group P1 (No. 1), 100 atoms in the conventional cell
Cell: a = 12.789 Å, b = 12.894 Å, c = 12.959 Å, α = 76.80 °, β = 70.72 °, γ = 74.02 °
Si: neighbours 3 to 5 Si at 2.25–2.59 Å
Volume 19.2 Å³ per formula unit, formation energy 8 kcal/mol

Relaxed crystal structures (±0.007 eV/atom)

### Si
Space group Fd-3m (No. 227), 136 atoms in the conventional cell, origin choice 2
Cell: a = 14.621 Å
Si ×8 at 0.8750 0.8750 0.3750
Si ×32 at 0.7643 0.7643 0.2643; neighbours 3 Si at 2.29 Å
Si ×96 at 0.1281 0.9336 0.4336; neighbours 4 Si at 2.29–2.42 Å
Volume 23.0 Å³ per formula unit, formation energy 0.419 eV/atom
Same arrangement of atoms: Ge

---

### Si
Space group I-43m (No. 217), 82 atoms in the conventional cell
Cell: a = 12.381 Å
Si ×48 at 0.9778 0.2361 0.6314; neighbours 4 Si at 2.32–2.36 Å
Si ×8 at 0.6088 0.3912 0.3912; neighbours 4 Si at 2.33–2.37 Å
Si ×2 at 0.0000 0.0000 0.0000; neighbours 4 Si at 2.33 Å
Si ×24 at 0.4323 0.5677 0.2085; neighbours 4 Si at 2.36 Å
Volume 23.1 Å³ per formula unit, formation energy 0.170 eV/atom

---

### Si
Space group Ia-3 (No. 206), 16 atoms in the conventional cell
Cell: a = 6.607 Å
Si ×16 at 0.6013 0.6013 0.6013; neighbours 4 Si at 2.32–2.38 Å
Volume 18.0 Å³ per formula unit, formation energy 0.160 eV/atom
Same arrangement of atoms: Ge, C

---

### Si
Space group P6_3/mmc (No. 194), 68 atoms in the conventional cell
Cell: a = 10.327 Å, c = 16.907 Å
Si ×24 at 0.0499 0.7192 0.4355; neighbours 4 Si at 2.35–2.38 Å
Si ×12 at 0.0843 0.5421 0.1352; neighbours 4 Si at 2.35–2.38 Å
Si ×12 at 0.1235 0.2469 0.6387; neighbours 4 Si at 2.33–2.35 Å
Si ×4 at 0.3333 0.6667 0.1804; neighbours 4 Si at 2.35 Å
Si ×4 at 0.0000 0.0000 0.1817; neighbours 4 Si at 2.31–2.33 Å
Si ×6 at 0.0696 0.5348 0.7500; neighbours 4 Si at 2.35–2.38 Å
Si ×6 at 0.2023 0.4046 0.7500; neighbours 4 Si at 2.35 Å
Volume 23.0 Å³ per formula unit, formation energy 0.104 eV/atom

---

### Si
Space group P4_2/nmc (No. 137), 106 atoms in the conventional cell, origin choice 2
Cell: a = 10.072 Å, c = 24.027 Å
Si ×16 at 0.4341 0.0674 0.7214; neighbours 4 Si at 2.34–2.36 Å
Si ×16 at 0.6286 0.0428 0.8618; neighbours 4 Si at 2.36–2.44 Å
Si ×16 at 0.5031 0.9291 0.9332; neighbours 4 Si at 2.34–2.42 Å
Si ×16 at 0.3669 0.0705 0.9855; neighbours 4 Si at 2.30–2.35 Å
Si ×8 at 0.4397 0.7500 0.8040; neighbours 4 Si at 2.31–2.34 Å
Si ×8 at 0.3770 0.7500 0.8979; neighbours 4 Si at 2.34–2.56 Å
Si ×8 at 0.3697 0.2500 0.7754; neighbours 4 Si at 2.34–2.41 Å
Si ×8 at 0.5168 0.2500 0.8536; neighbours 4 Si at 2.31–2.39 Å
Si ×8 at 0.3671 0.2500 0.9265; neighbours 4 Si at 2.30–2.36 Å
Si ×2 at 0.7500 0.2500 0.2500; neighbours 4 Si at 2.31 Å
Volume 23.0 Å³ per formula unit, formation energy 0.246 eV/atom

---

### Si
Space group P1 (No. 1), 8 atoms in the conventional cell
Cell: a = 4.010 Å, b = 5.186 Å, c = 8.051 Å, α = 96.79 °, β = 93.44 °, γ = 105.28 °
Si ×1 at 0.2103 0.7552 0.7995; neighbours 4 Si at 2.35–2.37 Å
Si ×1 at 0.0061 0.0858 0.9584; neighbours 4 Si at 2.29–2.37 Å
Si ×1 at 0.6084 0.1666 0.7687; neighbours 4 Si at 2.29–2.35 Å
Si ×1 at 0.1214 0.5469 0.5157; neighbours 4 Si at 2.37–2.40 Å
Si ×1 at 0.7641 0.8262 0.1661; neighbours 4 Si at 2.34–2.39 Å
Si ×1 at 0.2971 0.8674 0.3283; neighbours 4 Si at 2.35–2.39 Å
Si ×1 at 0.5337 0.2845 0.4999; neighbours 4 Si at 2.34–2.40 Å
Si ×1 at 0.4516 0.4821 0.9567; neighbours 4 Si at 2.33–2.35 Å
Volume 20.0 Å³ per formula unit, formation energy 0.280 eV/atom

---

### Si
Space group P1 (No. 1), 100 atoms in the conventional cell
Cell: a = 12.447 Å, b = 12.654 Å, c = 12.943 Å, α = 77.58 °, β = 75.50 °, γ = 75.23 °
Si: neighbours 3 to 5 Si at 2.26–2.66 Å
Volume 18.8 Å³ per formula unit, formation energy 0.344 eV/atom

---

### Si
Space group P1 (No. 1), 8 atoms in the conventional cell
Cell: a = 5.035 Å, b = 5.387 Å, c = 6.866 Å, α = 69.96 °, β = 69.92 °, γ = 83.47 °
Si ×1 at 0.2316 0.0238 0.1156; neighbours 5 Si at 2.31–2.55 Å
Si ×1 at 0.5591 0.1987 0.7414; neighbours 5 Si at 2.36–2.49 Å
Si ×1 at 0.2437 0.5793 0.3098; neighbours 4 Si at 2.31–2.35 Å
Si ×1 at 0.9233 0.2116 0.8980; neighbours 5 Si at 2.36–2.58 Å
Si ×1 at 0.5478 0.2334 0.2382; neighbours 5 Si at 2.35–2.59 Å
Si ×1 at 0.2510 0.5530 0.6562; neighbours 4 Si at 2.32–2.36 Å
Si ×1 at 0.9505 0.2203 0.3951; neighbours 5 Si at 2.35–2.59 Å
Si ×1 at 0.2605 0.9950 0.6234; neighbours 5 Si at 2.32–2.58 Å
Volume 20.5 Å³ per formula unit, formation energy 0.482 eV/atom